Relaxed crystal structures (computed, ±0.05 eV per atom)

ScRu2
Space group P6_3/mmc (No. 194), 12 atoms in the conventional cell
Cell: a = 5.107 Å, c = 8.538 Å
Sc ×4; neighbours 12 Ru at 2.99–3.06 Å, 4 Sc at 3.12–3.16 Å
Ru ×6; neighbours 6 Ru at 2.47–2.63 Å, 6 Sc at 2.99–3.06 Å
Ru ×2; neighbours 6 Ru at 2.62 Å, 6 Sc at 3.00 Å
Volume 48.2 Å³ per formula unit, formation energy −1.04 eV per formula unit

Sc2RuSi2
Space group C2/m (No. 12), 20 atoms in the conventional cell
Cell: a = 10.016 Å, b = 4.060 Å, c = 9.425 Å, β = 117.96 °
Sc ×4; neighbours 6 Si at 2.75–2.99 Å, 2 Ru at 3.06 Å, 9 Sc at 3.25–4.06 Å
Sc ×4; neighbours 7 Si at 2.75–3.29 Å, 4 Ru at 2.89–2.98 Å, 7 Sc at 3.29–4.06 Å
Si ×4; neighbours 1 Si at 2.42 Å, 1 Ru at 2.46 Å, 7 Sc at 2.75–2.99 Å
Si ×4; neighbours 3 Ru at 2.33–2.39 Å, 1 Si at 2.47 Å, 6 Sc at 2.75–3.29 Å
Ru ×4; neighbours 4 Si at 2.33–2.46 Å, 6 Sc at 2.89–3.06 Å, 2 Ru at 3.06 Å
Volume 84.6 Å³ per formula unit, formation energy −4.47 eV per formula unit

ScRu2Si
Space group Fm-3m (No. 225), 16 atoms in the conventional cell
Cell: a = 6.068 Å
Sc ×4; neighbours 8 Ru at 2.63 Å, 6 Si at 3.03 Å
Si ×4; neighbours 8 Ru at 2.63 Å, 6 Sc at 3.03 Å
Ru ×8; neighbours 4 Sc at 2.63 Å, 4 Si at 2.63 Å, 6 Ru at 3.03 Å
Volume 55.9 Å³ per formula unit, formation energy −2.61 eV per formula unit

ScTaRu2
Space group Fm-3m (No. 225), 16 atoms in the conventional cell
Cell: a = 6.312 Å
Sc ×4; neighbours 8 Ru at 2.73 Å, 6 Ta at 3.16 Å
Ta ×4; neighbours 8 Ru at 2.73 Å, 6 Sc at 3.16 Å
Ru ×8; neighbours 4 Sc at 2.73 Å, 4 Ta at 2.73 Å, 6 Ru at 3.16 Å
Volume 62.9 Å³ per formula unit, formation energy −2.59 eV per formula unit